Crystal structures (calculated, ±0.03 eV per atom)

Sr2ScNbO6
Space group Fm-3m (No. 225), 40 atoms in the conventional cell
Cell: a = 8.056 Å
Sr ×8 at 0.2500 0.7500 0.7500; neighbours 12 O at 2.85 Å
Sc ×4 at 0.0000 0.5000 0.5000; neighbours 6 O at 2.06 Å
Nb ×4 at 0.5000 0.5000 0.5000; neighbours 6 O at 1.97 Å
O ×24 at 0.2558 0.5000 0.5000; neighbours 1 Nb at 1.97 Å, 1 Sc at 2.06 Å, 4 Sr at 2.85 Å
Volume 130.7 Å³ per formula unit, formation energy -34.62 eV per formula unit

Sr2ScNbO6
Space group P2_1/c (No. 14), 20 atoms in the conventional cell
Cell: a = 5.676 Å, b = 5.678 Å, c = 9.817 Å, β = 125.27 °
Sr ×4 at 0.2539 0.5208 0.2499; neighbours 12 O at 2.53–3.25 Å
Sc ×2 at 0.0000 0.0000 0.0000; neighbours 6 O at 2.09 Å
Nb ×2 at 0.5000 0.0000 0.5000; neighbours 6 O at 1.98 Å
O ×4 at 0.2607 0.2837 0.0310; neighbours 1 Nb at 1.98 Å, 1 Sc at 2.09 Å, 4 Sr at 2.56–3.24 Å
O ×4 at 0.1968 0.9901 0.2567; neighbours 1 Nb at 1.98 Å, 1 Sc at 2.09 Å, 4 Sr at 2.53–3.16 Å
O ×4 at 0.3162 0.7713 0.0316; neighbours 1 Nb at 1.98 Å, 1 Sc at 2.09 Å, 4 Sr at 2.55–3.25 Å
Volume 129.1 Å³ per formula unit, formation energy -34.84 eV per formula unit

Nb2Se4O13
Space group Pc (No. 7), 38 atoms in the conventional cell
Cell: a = 11.366 Å, b = 6.632 Å, c = 7.562 Å, β = 109.32 °
Nb ×2 at 0.6033 0.0076 0.9424; neighbours 6 O at 1.77–2.16 Å
Nb ×2 at 0.9523 0.4953 0.8256; neighbours 6 O at 1.77–2.17 Å
Se ×2 at 0.2905 0.9832 0.8916; neighbours 3 O at 1.62–1.83 Å
Se ×2 at 0.2802 0.4290 0.0482; neighbours 3 O at 1.63–1.81 Å
Se ×2 at 0.6152 0.4468 0.6761; neighbours 3 O at 1.68–1.71 Å
Se ×2 at 0.9412 0.9477 0.5886; neighbours 3 O at 1.69–1.71 Å
O ×2 at 0.3657 0.3981 0.4981; neighbours 1 Se at 1.63 Å
O ×2 at 0.1843 0.9145 0.6982; neighbours 1 Se at 1.62 Å
O ×2 at 0.2729 0.2559 0.8603; neighbours 2 Se at 1.81–1.83 Å
O ×2 at 0.5979 0.9175 0.6647; neighbours 2 Nb at 1.77–2.16 Å
O ×2 at 0.4214 0.9742 0.8220; neighbours 1 Se at 1.74 Å, 1 Nb at 1.98 Å
O ×2 at 0.5938 0.2889 0.8394; neighbours 1 Se at 1.70 Å, 1 Nb at 2.01 Å
O ×2 at 0.7690 0.5078 0.2745; neighbours 1 Se at 1.68 Å, 1 Nb at 1.99 Å
O ×2 at 0.9430 0.2099 0.2686; neighbours 1 Se at 1.71 Å, 1 Nb at 2.00 Å
O ×2 at 0.9593 0.2115 0.9244; neighbours 1 Se at 1.69 Å, 1 Nb at 2.02 Å
O ×2 at 0.1326 0.4778 0.4442; neighbours 1 Se at 1.71 Å, 1 Nb at 1.95 Å
O ×2 at 0.9493 0.5821 0.1003; neighbours 2 Nb at 1.77–2.17 Å
O ×2 at 0.7852 0.0164 0.9957; neighbours 1 Se at 1.69 Å, 1 Nb at 1.97 Å
O ×2 at 0.6187 0.2869 0.5012; neighbours 1 Se at 1.71 Å, 1 Nb at 2.00 Å
Volume 269.0 Å³ per formula unit, formation energy -29.80 eV per formula unit

Crystal structures (±3 kJ/mol per atom)

### Nb3SiO10
Space group P1 (No. 1), 14 atoms in the conventional cell
Cell: a = 4.739 Å, b = 5.355 Å, c = 6.642 Å, α = 102.81 °, β = 109.99 °, γ = 91.37 °
Nb ×1 at 0.9029 0.2660 0.2961
Nb ×1 at 0.3401 0.7477 0.2429
Nb ×1 at 0.5981 0.2400 0.7371
Si ×1 at 0.1193 0.7079 0.7039
O ×1 at 0.8790 0.4022 0.6040
O ×1 at 0.4297 0.5356 0.7797
O ×1 at 0.6798 0.9580 0.2343
O ×1 at 0.2860 0.1280 0.4066
O ×1 at 0.5259 0.4618 0.2100
O ×1 at 0.1241 0.6432 0.4279
O ×1 at 0.0912 0.7587 0.9636
O ×1 at 0.9160 0.2850 0.0186
O ×1 at 0.3437 0.9975 0.7738
O ×1 at 0.7642 0.8685 0.6014
Volume 153.5 Å³ per formula unit, formation energy -3537 kJ/mol

---

### Sm3NbO7
Space group P-1 (No. 2), 22 atoms in the conventional cell
Cell: a = 6.430 Å, b = 6.508 Å, c = 7.643 Å, α = 73.03 °, β = 89.88 °, γ = 82.60 °
Sm ×2 at 0.2599 0.4677 0.8818
Sm ×2 at 0.2562 0.4674 0.3868
Sm ×2 at 0.4554 0.9936 0.2511
Nb ×1 at 0.0000 0.0000 0.0000
Nb ×1 at 0.0000 0.0000 0.5000
O ×2 at 0.2863 0.0682 0.5147
O ×2 at 0.0780 0.6785 0.0604
O ×2 at 0.2875 0.0680 0.9520
O ×2 at 0.0768 0.6729 0.5996
O ×2 at 0.0782 0.9663 0.2594
O ×2 at 0.4404 0.3519 0.1638
O ×2 at 0.4547 0.3635 0.6584
Volume 151.6 Å³ per formula unit, formation energy -3813 kJ/mol

---

### Sm3NbO7
Space group Pnma (No. 62), 44 atoms in the conventional cell
Cell: a = 7.521 Å, b = 10.727 Å, c = 7.459 Å
Sm ×4 at 0.4905 0.7500 0.7165
Sm ×8 at 0.2516 0.4770 0.5435
Nb ×4 at 0.5038 0.2500 0.7531
O ×8 at 0.4636 0.8740 0.4513
O ×8 at 0.4586 0.3853 0.9151
O ×4 at 0.2516 0.7500 0.1684
O ×8 at 0.2449 0.8819 0.7726
Volume 150.4 Å³ per formula unit, formation energy -3814 kJ/mol

---

### SmNbO4
Space group C2/c (No. 15), 24 atoms in the conventional cell
Cell: a = 7.082 Å, b = 11.096 Å, c = 5.092 Å, β = 130.56 °
Sm ×4 at 0.0000 0.3704 0.7500
Nb ×4 at 0.5000 0.3979 0.7500
O ×8 at 0.7404 0.4685 0.2034
O ×8 at 0.3470 0.2919 0.8403
Volume 76.0 Å³ per formula unit, formation energy -1977 kJ/mol